Crystal structures (calculated, machine-learned potential, ±0.03 eV per atom)

ZnSn2O4
Space group C2 (No. 5), 28 atoms in the conventional cell
Cell: a = 11.441 Å, b = 6.141 Å, c = 6.626 Å, β = 124.56 °
Zn ×4 at 0.3507 0.8706 0.6075
Sn ×2 at 0.0000 0.8356 0.5000
Sn ×2 at 0.0000 0.8723 0.0000
Sn ×4 at 0.7299 0.6446 0.9386
O ×4 at 0.2923 0.4087 0.3165
O ×4 at 0.2833 0.3680 0.7544
O ×4 at 0.0016 0.0952 0.2492
O ×4 at 0.0116 0.6342 0.2588
Volume 95.9 Å³ per formula unit, formation energy -10.08 eV per formula unit

Li3CoMn3O8
Space group Cmc2_1 (No. 36), 60 atoms in the conventional cell
Cell: a = 5.637 Å, b = 10.054 Å, c = 9.350 Å
Li ×8 at 0.7599 0.4177 0.9438
Li ×4 at 0.0000 0.1827 0.9405
Mn ×8 at 0.7510 0.4147 0.2140
Mn ×4 at 0.0000 0.1666 0.2157
Co ×4 at 0.0000 0.3347 0.4998
O ×8 at 0.7361 0.4259 0.6046
O ×4 at 0.0000 0.4818 0.3330
O ×4 at 0.0000 0.3473 0.0940
O ×8 at 0.7704 0.2579 0.3327
O ×4 at 0.0000 0.1556 0.5983
O ×4 at 0.5000 0.4822 0.3296
Volume 132.5 Å³ per formula unit, formation energy -29.24 eV per formula unit